Relaxed crystal structures (computed, from a machine-learned potential, ±0.05 eV/atom)

### Li5Cu2Fe3P6O24
Space group P1 (No. 1), 40 atoms in the conventional cell
Cell: a = 7.971 Å, b = 8.245 Å, c = 8.636 Å, α = 115.44 °, β = 95.23 °, γ = 115.64 °
Li ×1 at 0.8403 0.0863 0.3778; neighbours 5 O at 1.97–2.20 Å
Li ×1 at 0.1444 0.9109 0.6459; neighbours 5 O at 1.88–2.28 Å
Li ×1 at 0.8463 0.5554 0.9006; neighbours 5 O at 1.89–2.34 Å
Li ×1 at 0.3410 0.9694 0.1030; neighbours 4 O at 1.87–2.17 Å
Li ×1 at 0.1382 0.6466 0.7775; neighbours 4 O at 1.87–2.02 Å
Fe ×1 at 0.8601 0.2987 0.1600; neighbours 6 O at 1.92–2.18 Å
Fe ×1 at 0.6157 0.6731 0.3225; neighbours 5 O at 1.87–2.00 Å
Fe ×1 at 0.3843 0.3443 0.6898; neighbours 5 O at 1.87–2.04 Å
Cu ×1 at 0.9990 0.0030 0.9994; neighbours 4 O at 1.92–2.06 Å
Cu ×1 at 0.5016 0.0035 0.5164; neighbours 5 O at 1.95–2.39 Å
P ×1 at 0.5730 0.7948 0.0299; neighbours 4 O at 1.49–1.58 Å
P ×1 at 0.2596 0.5567 0.4726; neighbours 4 O at 1.49–1.56 Å
P ×1 at 0.9583 0.2193 0.7651; neighbours 4 O at 1.49–1.56 Å
P ×1 at 0.4317 0.2174 0.9742; neighbours 4 O at 1.51–1.55 Å
P ×1 at 0.0351 0.7996 0.2630; neighbours 4 O at 1.53–1.55 Å
P ×1 at 0.7355 0.4489 0.5253; neighbours 4 O at 1.51–1.59 Å
O ×1 at 0.6618 0.5350 0.4297; neighbours 1 P at 1.52 Å, 1 Fe at 1.87 Å
O ×1 at 0.4422 0.4220 0.0950; neighbours 1 P at 1.51 Å, 1 Fe at 1.89 Å
O ×1 at 0.1210 0.3744 0.2778; neighbours 1 P at 1.54 Å, 1 Fe at 1.92 Å
O ×1 at 0.8863 0.8514 0.3375; neighbours 1 P at 1.53 Å, 1 Fe at 1.97 Å, 1 Li at 2.02 Å
O ×1 at 0.1757 0.6792 0.5802; neighbours 1 P at 1.49 Å, 2 Li at 1.87–1.88 Å
O ×1 at 0.4432 0.7195 0.4577; neighbours 1 P at 1.56 Å, 1 Fe at 1.94 Å, 1 Cu at 1.99 Å
O ×1 at 0.9211 0.1566 0.9108; neighbours 1 P at 1.56 Å, 1 Cu at 2.00 Å, 1 Fe at 2.18 Å
O ×1 at 0.7716 0.0669 0.5901; neighbours 1 P at 1.55 Å, 1 Cu at 1.95 Å, 1 Li at 2.01 Å
O ×1 at 0.5826 0.1968 0.0722; neighbours 1 P at 1.52 Å, 1 Fe at 1.93 Å, 1 Li at 2.17 Å
O ×1 at 0.5578 0.8239 0.2164; neighbours 1 P at 1.55 Å, 1 Fe at 2.00 Å, 1 Li at 2.08 Å
O ×1 at 0.2259 0.0298 0.9274; neighbours 1 P at 1.55 Å, 1 Cu at 1.92 Å, 2 Li at 2.04–2.10 Å
O ×1 at 0.9392 0.5603 0.1678; neighbours 1 P at 1.53 Å, 1 Fe at 1.93 Å, 1 Li at 2.34 Å
O ×1 at 0.0078 0.4405 0.8382; neighbours 1 P at 1.49 Å, 2 Li at 1.89 Å
O ×1 at 0.7830 0.9924 0.0891; neighbours 1 P at 1.58 Å, 1 Cu at 1.94 Å, 1 Fe at 2.10 Å, 1 Li at 2.20 Å
O ×1 at 0.4594 0.1955 0.7935; neighbours 1 P at 1.54 Å, 1 Fe at 2.04 Å, 1 Li at 2.28 Å, 1 Cu at 2.39 Å
O ×1 at 0.4027 0.7874 0.9346; neighbours 1 P at 1.49 Å, 2 Li at 1.87–1.91 Å
O ×1 at 0.2266 0.9256 0.4234; neighbours 1 P at 1.53 Å, 1 Cu at 1.97 Å, 1 Li at 2.12 Å
O ×1 at 0.0711 0.8606 0.1176; neighbours 1 P at 1.55 Å, 2 Li at 1.98–2.12 Å, 1 Cu at 2.06 Å
O ×1 at 0.5565 0.2819 0.5455; neighbours 1 P at 1.59 Å, 1 Fe at 2.02 Å, 1 Cu at 2.03 Å
O ×1 at 0.8117 0.3198 0.3998; neighbours 1 P at 1.54 Å, 1 Li at 1.97 Å, 1 Fe at 2.09 Å
O ×1 at 0.1260 0.1878 0.7080; neighbours 1 P at 1.55 Å, 1 Fe at 1.97 Å, 1 Li at 2.18 Å
O ×1 at 0.8780 0.6279 0.7147; neighbours 1 P at 1.51 Å, 2 Li at 1.94–2.02 Å
O ×1 at 0.5901 0.6043 0.9090; neighbours 1 P at 1.54 Å, 1 Fe at 1.94 Å, 1 Li at 2.25 Å
O ×1 at 0.3176 0.4560 0.5639; neighbours 1 P at 1.53 Å, 1 Fe at 1.87 Å
Volume 434.4 Å³ per formula unit, formation energy -2.236 eV/atom

---

### NiSe2
Space group Pa-3 (No. 205), 12 atoms in the conventional cell
Cell: a = 5.936 Å
Ni ×4 at 0.5000 0.5000 0.5000; neighbours 6 Se at 2.48 Å
Se ×8 at 0.8834 0.8834 0.8834; neighbours 1 Se at 2.40 Å, 3 Ni at 2.48 Å
Volume 52.3 Å³ per formula unit, formation energy -0.363 eV/atom
Same arrangement of atoms: MgSe2, RuSe2, PtAs2, MnS2

---

### Be2H3BO5
Space group P1 (No. 1), 11 atoms in the conventional cell
Cell: a = 4.409 Å, b = 4.422 Å, c = 5.310 Å, α = 91.46 °, β = 91.02 °, γ = 119.85 °
Be ×1 at 0.6688 0.3414 0.6066; neighbours 4 O at 1.60–1.64 Å
Be ×1 at 0.3293 0.6627 0.4022; neighbours 4 O at 1.61–1.66 Å
B ×1 at 0.9996 0.0029 0.4982; neighbours 3 O at 1.37 Å
H ×1 at 0.0819 0.5365 0.0108; neighbours 1 O at 1.00 Å
H ×1 at 0.4539 0.5327 0.0139; neighbours 1 O at 1.01 Å
H ×1 at 0.5685 0.1364 0.9780; neighbours 1 O at 0.97 Å
O ×1 at 0.3238 0.6447 0.0899; neighbours 2 H at 1.00 Å, 1 Be at 1.66 Å
O ×1 at 0.3089 0.0021 0.4933; neighbours 1 B at 1.37 Å, 2 Be at 1.61–1.64 Å
O ×1 at 0.9999 0.3122 0.5003; neighbours 1 B at 1.37 Å, 2 Be at 1.62–1.64 Å
O ×1 at 0.6910 0.6945 0.5001; neighbours 1 B at 1.37 Å, 2 Be at 1.61–1.63 Å
O ×1 at 0.6774 0.3652 0.9075; neighbours 1 H at 0.97 Å, 1 Be at 1.60 Å
Volume 89.7 Å³ per formula unit, formation energy -2.253 eV/atom

---

### ZnI6
Space group P1 (No. 1), 7 atoms in the conventional cell
Cell: a = 5.267 Å, b = 5.308 Å, c = 22.892 Å, α = 93.24 °, β = 92.07 °, γ = 105.08 °
Zn ×1 at 0.8341 0.9552 0.0104; neighbours 4 I at 2.58–2.63 Å
I ×1 at 0.0945 0.0830 0.2119
I ×1 at 0.7045 0.1753 0.7850
I ×1 at 0.5986 0.2299 0.0745; neighbours 1 Zn at 2.58 Å, 2 I at 3.22 Å
I ×1 at 0.5731 0.6627 0.9215; neighbours 1 Zn at 2.60 Å, 2 I at 3.14–3.30 Å
I ×1 at 0.0873 0.1732 0.9213; neighbours 1 Zn at 2.63 Å, 2 I at 3.14–3.30 Å
I ×1 at 0.1079 0.7207 0.0754; neighbours 1 Zn at 2.61 Å, 2 I at 3.22 Å
Volume 616.1 Å³ per formula unit, formation energy 0.115 eV/atom

---

### Rb3Bi2S2Cl5O10
Space group P2_1 (No. 4), 44 atoms in the conventional cell
Cell: a = 6.232 Å, b = 20.638 Å, c = 7.218 Å, β = 94.09 °
Rb ×2 at 0.9615 0.6218 0.8807; neighbours 6 O at 2.78–3.48 Å, 5 Cl at 3.46–4.09 Å
Rb ×2 at 0.7879 0.8163 0.1643; neighbours 7 O at 2.77–3.35 Å, 5 Cl at 3.30–4.21 Å
Rb ×2 at 0.8104 0.9671 0.6435; neighbours 5 O at 2.95–3.23 Å, 6 Cl at 3.40–4.09 Å
Bi ×2 at 0.2848 0.8046 0.6924; neighbours 5 O at 2.37–2.76 Å, 3 Cl at 2.52–2.96 Å
Bi ×2 at 0.5350 0.6403 0.3525; neighbours 5 O at 2.39–2.75 Å, 3 Cl at 2.52–3.02 Å
S ×2 at 0.7795 0.7912 0.6719; neighbours 4 O at 1.46–1.50 Å
S ×2 at 0.0383 0.6555 0.3613; neighbours 4 O at 1.47–1.50 Å
Cl ×2 at 0.1981 0.8883 0.9302; neighbours 1 Bi at 2.52 Å, 3 Rb at 3.47–4.21 Å
Cl ×2 at 0.3493 0.8895 0.4400; neighbours 1 Bi at 2.58 Å, 4 Rb at 3.52–4.18 Å
Cl ×2 at 0.4100 0.7152 0.0025; neighbours 2 Bi at 2.96–3.02 Å, 3 Rb at 3.30–4.09 Å
Cl ×2 at 0.6154 0.5415 0.1652; neighbours 1 Bi at 2.52 Å, 3 Rb at 3.44–4.05 Å
Cl ×2 at 0.4704 0.5727 0.6413; neighbours 1 Bi at 2.56 Å, 3 Rb at 3.40–3.85 Å
O ×2 at 0.9163 0.8311 0.5561; neighbours 1 S at 1.48 Å, 1 Bi at 2.49 Å, 2 Rb at 2.90–2.96 Å
O ×2 at 0.9212 0.7533 0.8001; neighbours 1 S at 1.46 Å, 1 Bi at 2.67 Å, 2 Rb at 2.78–3.10 Å
O ×2 at 0.6448 0.8358 0.7790; neighbours 1 S at 1.50 Å, 1 Bi at 2.37 Å, 2 Rb at 2.89–3.08 Å
O ×2 at 0.6309 0.7511 0.5536; neighbours 1 S at 1.47 Å, 2 Bi at 2.68–2.75 Å, 1 Rb at 3.33 Å
O ×2 at 0.1860 0.7018 0.4580; neighbours 1 S at 1.47 Å, 2 Bi at 2.67–2.76 Å
O ×2 at 0.1743 0.6069 0.2696; neighbours 1 S at 1.50 Å, 1 Bi at 2.39 Å, 2 Rb at 2.95–3.03 Å
O ×2 at 0.9041 0.6216 0.4916; neighbours 1 S at 1.48 Å, 1 Bi at 2.47 Å, 1 Rb at 2.81 Å
O ×2 at 0.8918 0.6868 0.2206; neighbours 1 S at 1.47 Å, 1 Bi at 2.66 Å, 2 Rb at 2.77–2.86 Å
O ×2 at 0.7838 0.9719 0.0892; neighbours 1 O at 1.21 Å, 3 Rb at 3.23–3.48 Å
O ×2 at 0.9158 0.9728 0.2203; neighbours 1 O at 1.21 Å, 3 Rb at 3.17–3.35 Å
Volume 463.0 Å³ per formula unit, formation energy -1.548 eV/atom

---

### RuCN2
Space group P6_3mc (No. 186), 8 atoms in the conventional cell
Cell: a = 3.083 Å, c = 9.837 Å
Ru ×2 at 0.0000 0.0000 0.0150; neighbours 6 N at 2.05–2.28 Å
C ×2 at 0.6667 0.3333 0.2481; neighbours 2 N at 1.19–1.29 Å
N ×2 at 0.6667 0.3333 0.1174; neighbours 1 C at 1.29 Å, 3 Ru at 2.05 Å
N ×2 at 0.3333 0.6667 0.8695; neighbours 1 C at 1.19 Å, 3 Ru at 2.28 Å
Volume 40.5 Å³ per formula unit, formation energy 0.601 eV/atom